# Polymorphs of BaTi6O12 (computed, ±12 kJ/mol)

a) C2, 225.1 Å³ per formula unit, relative energy 0.0 kJ/mol
   Ba: 10 O at 2.75–3.22 Å
   Ti: 6 O at 1.89–2.08 Å, 0 to 1 Ti at 2.88 Å
   O: 3 Ti at 1.89–2.08 Å, 0 to 2 Ba at 2.75–3.22 Å

b) I4, 226.5 Å³ per formula unit, relative energy 1.4 kJ/mol
   Ba: 12 O at 2.76–3.39 Å
   Ti: 6 O at 1.90–2.08 Å, 0 to 1 Ti at 2.90 Å
   O: 3 Ti at 1.90–2.08 Å, 0 to 2 Ba at 2.76–3.39 Å